Relaxed crystal structure (computed, machine-learned potential, ±3 kJ/mol per atom)

### Nb2MoO8
Space group C2/c (No. 15), 44 atoms in the conventional cell
Cell: a = 19.074 Å, b = 5.874 Å, c = 4.998 Å, β = 90.69 °
Nb ×8; neighbours 6 O at 1.69–2.62 Å
Mo ×4; neighbours 6 O at 1.75–2.17 Å
O ×8; neighbours 1 Mo at 1.75 Å, 2 Nb at 2.28–2.62 Å
O ×8; neighbours 2 Mo at 1.92–2.17 Å, 1 Nb at 2.20 Å
O ×8; neighbours 2 Nb at 1.86–1.94 Å
O ×8; neighbours 1 Nb at 1.69 Å
Volume 140.0 Å³ per formula unit, formation energy -2454 kJ/mol